## Relaxed crystal structures (calculated, ±0.05 eV per atom)

MgV5O10
Space group P1 (No. 1), 16 atoms in the conventional cell
Cell: a = 5.274 Å, b = 5.409 Å, c = 7.337 Å, α = 79.22 °, β = 69.76 °, γ = 62.26 °
Mg ×1 at 0.6905 0.9833 0.3937; neighbours 5 O at 1.96–2.04 Å
V ×1 at 0.0082 0.0081 0.9871; neighbours 6 O at 1.88–2.09 Å, 1 V at 2.83 Å
V ×1 at 0.6958 0.4845 0.6234; neighbours 6 O at 1.74–2.09 Å
V ×1 at 0.9187 0.4677 0.1934; neighbours 6 O at 1.75–2.10 Å
V ×1 at 0.2882 0.5312 0.3958; neighbours 6 O at 1.95–2.11 Å
V ×1 at 0.5937 0.9731 0.8140; neighbours 6 O at 1.74–2.10 Å, 1 V at 2.83 Å
O ×1 at 0.8938 0.7249 0.5910; neighbours 3 V at 1.95–2.01 Å, 1 Mg at 2.03 Å
O ×1 at 0.3898 0.7825 0.7939; neighbours 3 V at 1.85–1.98 Å
O ×1 at 0.7746 0.7860 0.9877; neighbours 3 V at 1.74–2.10 Å
O ×1 at 0.5520 0.7043 0.3953; neighbours 1 Mg at 1.96 Å, 3 V at 2.00–2.02 Å
O ×1 at 0.0848 0.7413 0.2010; neighbours 3 V at 1.94–2.06 Å, 1 Mg at 2.04 Å
O ×1 at 0.8128 0.2181 0.7920; neighbours 3 V at 1.74–2.08 Å
O ×1 at 0.6740 0.2949 0.1970; neighbours 3 V at 1.90–2.09 Å, 1 Mg at 1.99 Å
O ×1 at 0.4841 0.2740 0.5918; neighbours 1 Mg at 1.98 Å, 3 V at 2.00–2.10 Å
O ×1 at 0.2122 0.2148 0.9880; neighbours 3 V at 1.88–1.95 Å
O ×1 at 0.0677 0.2955 0.3857; neighbours 3 V at 1.75–2.11 Å
Volume 173.7 Å³ per formula unit, formation energy -40.27 eV per formula unit

---

CdTb6S10
Space group P1 (No. 1), 68 atoms in the conventional cell
Cell: a = 7.155 Å, b = 7.190 Å, c = 29.571 Å, α = 94.47 °, β = 94.81 °, γ = 108.70 °
Tb: neighbours 8 S at 2.65–3.51 Å
Cd: neighbours 5 to 6 S at 2.55–3.11 Å
S: neighbours 4 to 6 Tb at 2.65–3.51 Å, 0 to 2 Cd at 2.55–3.11 Å
Volume 356.8 Å³ per formula unit, formation energy -36.68 eV per formula unit

---

Na2H16O9
Space group P2_1/c (No. 14), 108 atoms in the conventional cell
Cell: a = 6.445 Å, b = 12.284 Å, c = 11.526 Å, β = 103.62 °
Na ×4 at 0.0711 0.6827 0.6000; neighbours 6 O at 2.33–2.49 Å
Na ×4 at 0.9040 0.7068 0.8329; neighbours 6 O at 2.31–2.62 Å
H ×4 at 0.6328 0.0092 0.5977; neighbours 1 O at 0.96 Å
H ×4 at 0.5142 0.4069 0.7423; neighbours 1 O at 0.96 Å
H ×4 at 0.9274 0.5643 0.3769; neighbours 1 O at 0.98 Å
H ×4 at 0.7143 0.6008 0.4014; neighbours 1 O at 0.97 Å
H ×4 at 0.0677 0.5045 0.7948; neighbours 1 O at 0.99 Å
H ×4 at 0.8335 0.4953 0.7125; neighbours 1 O at 0.98 Å
H ×4 at 0.7216 0.8362 0.6157; neighbours 1 O at 0.98 Å
H ×4 at 0.6095 0.7208 0.6042; neighbours 1 O at 0.97 Å
H ×4 at 0.4523 0.5544 0.5998; neighbours 1 O at 0.98 Å
H ×4 at 0.3986 0.6015 0.4705; neighbours 1 O at 0.97 Å
H ×4 at 0.9781 0.9010 0.5530; neighbours 1 O at 0.97 Å
H ×4 at 0.1623 0.9185 0.4914; neighbours 1 O at 0.99 Å
H ×4 at 0.2943 0.8125 0.8041; neighbours 1 O at 0.98 Å
H ×4 at 0.3650 0.6925 0.8241; neighbours 1 O at 0.97 Å
H ×4 at 0.6005 0.5501 0.7983; neighbours 1 O at 0.98 Å
H ×4 at 0.6572 0.5737 0.9386; neighbours 1 O at 1.00 Å
O ×4 at 0.7486 0.9707 0.5765; neighbours 1 H at 0.96 Å
O ×4 at 0.5711 0.4426 0.6820; neighbours 1 H at 0.96 Å
O ×4 at 0.8647 0.6204 0.4179; neighbours 2 H at 0.97 Å, 2 Na at 2.33–2.38 Å
O ×4 at 0.9728 0.5308 0.7195; neighbours 2 H at 0.98 Å, 2 Na at 2.49–2.62 Å
O ×4 at 0.7399 0.7596 0.6410; neighbours 2 H at 0.97 Å, 2 Na at 2.31–2.48 Å
O ×4 at 0.3929 0.6185 0.5523; neighbours 2 H at 0.97 Å, 1 Na at 2.40 Å
O ×4 at 0.0854 0.8611 0.5240; neighbours 2 H at 0.97–0.99 Å, 2 Na at 2.37–2.39 Å
O ×4 at 0.2396 0.7380 0.7953; neighbours 2 H at 0.97 Å, 2 Na at 2.34–2.36 Å
O ×4 at 0.6013 0.6067 0.8581; neighbours 2 H at 0.98–1.00 Å, 1 Na at 2.38 Å
Volume 221.7 Å³ per formula unit, formation energy -33.16 eV per formula unit

---

LiH4PNO3F
Space group P2_1/c (No. 14), 44 atoms in the conventional cell
Cell: a = 5.471 Å, b = 4.959 Å, c = 14.140 Å, β = 91.28 °
Li ×4 at 0.1837 0.9412 0.7460; neighbours 4 O at 1.90–1.99 Å
P ×4 at 0.7030 0.9368 0.8565; neighbours 3 O at 1.50 Å, 1 F at 1.59 Å
H ×4 at 0.7462 0.9397 0.5057; neighbours 1 N at 1.03 Å
H ×4 at 0.6993 0.7797 0.6089; neighbours 1 N at 1.04 Å
H ×4 at 0.9380 0.9972 0.5980; neighbours 1 N at 1.03 Å
H ×4 at 0.6562 0.1140 0.6012; neighbours 1 N at 1.02 Å
N ×4 at 0.7596 0.9563 0.5781; neighbours 4 H at 1.02 Å
O ×4 at 0.8718 0.0731 0.7891; neighbours 1 P at 1.50 Å, 2 Li at 1.91–1.94 Å
O ×4 at 0.4344 0.9888 0.8395; neighbours 1 P at 1.51 Å, 1 Li at 1.90 Å
O ×4 at 0.7603 0.6417 0.8738; neighbours 1 P at 1.52 Å, 1 Li at 1.99 Å
F ×4 at 0.7604 0.0755 0.9557; neighbours 1 P at 1.59 Å
Volume 95.9 Å³ per formula unit, formation energy -18.71 eV per formula unit

---

CaH6C6Br2O8
Space group C2/m (No. 12), 92 atoms in the conventional cell
Cell: a = 11.814 Å, b = 16.533 Å, c = 6.066 Å, β = 107.27 °
Ca ×4 at 0.8246 0.0000 0.3511; neighbours 7 O at 2.32–2.49 Å
H ×8 at 0.7328 0.9544 0.8447; neighbours 1 O at 0.97 Å
H ×8 at 0.5301 0.5472 0.1911; neighbours 1 O at 0.98 Å
H ×8 at 0.4512 0.3381 0.0660; neighbours 1 O at 0.97 Å
C ×8 at 0.2638 0.1650 0.4632; neighbours 1 O at 1.25 Å, 2 C at 1.40–1.53 Å
C ×8 at 0.3092 0.3044 0.3828; neighbours 1 O at 1.25 Å, 2 C at 1.40–1.53 Å
C ×8 at 0.3178 0.2210 0.3544; neighbours 2 C at 1.40 Å, 1 Br at 1.88 Å
Br ×8 at 0.4091 0.1831 0.1699; neighbours 1 C at 1.88 Å
O ×4 at 0.5276 0.0000 0.1018; neighbours 1 O at 1.21 Å
O ×4 at 0.5000 0.3718 0.0000; neighbours 2 H at 0.97 Å
O ×4 at 0.7510 0.0000 0.9506; neighbours 2 H at 0.97 Å, 1 Ca at 2.32 Å
O ×8 at 0.2691 0.0897 0.4451; neighbours 1 C at 1.25 Å, 1 Ca at 2.40 Å
O ×8 at 0.8566 0.8577 0.2931; neighbours 1 C at 1.25 Å, 1 Ca at 2.42 Å
O ×4 at 0.9772 0.0000 0.7166; neighbours 2 H at 0.98 Å, 2 Ca at 2.41–2.49 Å
Volume 282.8 Å³ per formula unit, formation energy -21.51 eV per formula unit

---

FeSO8
Space group P-1 (No. 2), 40 atoms in the conventional cell
Cell: a = 7.080 Å, b = 9.322 Å, c = 9.358 Å, α = 92.54 °, β = 94.55 °, γ = 100.29 °
Fe ×2 at 0.8034 0.9697 0.9192; neighbours 5 O at 1.91–2.01 Å
Fe ×2 at 0.8137 0.8897 0.2786; neighbours 6 O at 1.89–2.32 Å
S ×2 at 0.8474 0.8722 0.6113; neighbours 4 O at 1.42–1.51 Å
S ×2 at 0.5580 0.2266 0.9332; neighbours 4 O at 1.41–1.50 Å
O ×2 at 0.0622 0.9680 0.3778; neighbours 1 S at 1.51 Å, 1 Fe at 1.93 Å
O ×2 at 0.0150 0.2220 0.3828; neighbours 1 S at 1.42 Å
O ×2 at 0.7253 0.8552 0.7340; neighbours 1 S at 1.49 Å, 1 Fe at 1.98 Å
O ×2 at 0.7199 0.8492 0.4752; neighbours 1 S at 1.49 Å, 1 Fe at 2.03 Å
O ×2 at 0.5500 0.8645 0.9643; neighbours 1 S at 1.48 Å, 1 Fe at 1.97 Å
O ×2 at 0.5751 0.7746 0.2005; neighbours 1 S at 1.50 Å, 1 Fe at 1.90 Å
O ×2 at 0.6346 0.3707 0.9884; neighbours 1 S at 1.41 Å
O ×2 at 0.7150 0.1492 0.8892; neighbours 1 S at 1.50 Å, 1 Fe at 1.91 Å
O ×2 at 0.9170 0.9610 0.1104; neighbours 3 Fe at 1.89–2.01 Å
O ×2 at 0.4871 0.5426 0.7331
O ×2 at 0.6385 0.1404 0.4153; neighbours 1 O at 1.20 Å
O ×2 at 0.9300 0.6726 0.2799; neighbours 1 O at 1.20 Å, 1 Fe at 2.32 Å
O ×2 at 0.9164 0.3405 0.6627; neighbours 1 O at 1.20 Å
O ×2 at 0.8985 0.6710 0.9539; neighbours 1 O at 1.20 Å
O ×2 at 0.0562 0.4138 0.1319; neighbours 1 O at 1.20 Å
O ×2 at 0.6544 0.0804 0.3018; neighbours 1 O at 1.20 Å, 1 Fe at 2.28 Å
Volume 151.2 Å³ per formula unit, formation energy -8.26 eV per formula unit

---

BaYBr5
Space group P2_1/c (No. 14), 28 atoms in the conventional cell
Cell: a = 8.913 Å, b = 12.530 Å, c = 10.744 Å, β = 126.43 °
Ba ×4 at 0.4061 0.2396 0.6938; neighbours 8 Br at 3.19–3.49 Å
Y ×4 at 0.1047 0.5418 0.7349; neighbours 6 Br at 2.69–2.88 Å
Br ×4 at 0.2423 0.1226 0.8655; neighbours 1 Y at 2.79 Å, 2 Ba at 3.30–3.38 Å
Br ×4 at 0.0867 0.0930 0.4201; neighbours 1 Y at 2.69 Å, 1 Ba at 3.19 Å
Br ×4 at 0.0135 0.6428 0.4616; neighbours 2 Y at 2.84–2.88 Å, 1 Ba at 3.40 Å
Br ×4 at 0.3132 0.7190 0.9072; neighbours 1 Y at 2.78 Å, 2 Ba at 3.28–3.49 Å
Br ×4 at 0.4383 0.4920 0.7760; neighbours 1 Y at 2.80 Å, 2 Ba at 3.25–3.33 Å
Volume 241.4 Å³ per formula unit, formation energy -16.06 eV per formula unit

---

Mg4Pr23Pt7
Space group P6_3mc (No. 186), 68 atoms in the conventional cell
Cell: a = 10.047 Å, c = 22.619 Å
Pr ×6 at 0.2075 0.4150 0.7207; neighbours 3 Pt at 2.92–3.71 Å, 2 Mg at 3.67 Å, 10 Pr at 3.68–3.83 Å
Pr ×6 at 0.7935 0.5871 0.9465; neighbours 2 Pt at 2.89–2.92 Å, 2 Mg at 3.64 Å, 10 Pr at 3.70–3.82 Å
Pr ×6 at 0.2108 0.4217 0.9919; neighbours 1 Mg at 3.44 Å, 11 Pr at 3.58–3.96 Å, 2 Pt at 3.64 Å
Pr ×6 at 0.8698 0.7395 0.6374; neighbours 4 Pt at 2.90–3.53 Å, 1 Mg at 3.43 Å, 10 Pr at 3.52–3.93 Å
Pr ×6 at 0.4570 0.9139 0.8570; neighbours 2 Mg at 3.43 Å, 2 Pt at 3.56–3.65 Å, 10 Pr at 3.61–3.77 Å
Pr ×2 at 0.0000 0.0000 0.9964; neighbours 3 Pt at 2.92 Å, 3 Mg at 3.54 Å, 9 Pr at 3.67–3.91 Å
Pr ×6 at 0.4605 0.9209 0.5839; neighbours 3 Pt at 2.96–3.02 Å, 11 Pr at 3.76–3.83 Å
Pr ×6 at 0.7980 0.5960 0.7828; neighbours 3 Pt at 2.90–2.93 Å, 9 Pr at 3.52–3.97 Å, 3 Mg at 3.54–3.59 Å
Pr ×2 at 0.6667 0.3333 0.6392; neighbours 3 Pt at 2.95 Å, 12 Pr at 3.53–3.97 Å
Mg ×2 at 0.0000 0.0000 0.7511; neighbours 3 Mg at 3.13 Å, 9 Pr at 3.43–3.68 Å
Mg ×6 at 0.1061 0.2123 0.8629; neighbours 3 Mg at 3.13–3.20 Å, 9 Pr at 3.43–3.67 Å
Pt ×6 at 0.5231 0.0462 0.7083; neighbours 9 Pr at 2.92–3.56 Å
Pt ×2 at 0.6667 0.3333 0.8620; neighbours 9 Pr at 2.90–3.65 Å
Pt ×6 at 0.1427 0.2855 0.5645; neighbours 9 Pr at 2.89–3.71 Å
Volume 988.7 Å³ per formula unit, formation energy -18.01 eV per formula unit